Relaxed crystal structure (calculated, from a machine-learned potential, ±0.05 eV per atom)

Sm5CuPb3
Space group P6_3/mcm (No. 193), 18 atoms in the conventional cell
Cell: a = 9.282 Å, c = 6.649 Å
Sm ×4 at 0.6667 0.3333 0.5000
Sm ×6 at 0.0000 0.7388 0.7500
Cu ×2 at 0.0000 0.0000 0.5000
Pb ×6 at 0.0000 0.3858 0.7500
Volume 248.0 Å³ per formula unit, formation energy -6.26 eV per formula unit
Same arrangement of atoms: Zr5GeSb3, Ce5NiPb3, La5Pb3C, Dy5BGe3